## L2NaScI6, L = K, Rb and Cs, space group Fm-3m (No. 225) (computed, ±0.03 eV per atom)

compound,a (Å),L–I distance (Å),formation energy from the elements (eV per formula unit)
K2NaScI6,11.750,4.16,-14.82
Rb2NaScI6,11.778,4.17,-15.38
Cs2NaScI6,11.830,4.18,-16.13

* * *

## Iodides of Sc (±0.03 eV per atom of the compound)

compound  I per Sc  formation energy per Sc (eV)  formation energy per I (eV)
ScI2      2.00      -3.51                         -1.76
ScI3      3.00      -5.20                         -1.73

2 ScI2 + I2 -> 2 ScI3: -3.36 ± 0.16 eV, or -1.68 per I

* * *

## Bond lengths by coordination number

| bond | neighbours | average length, median (Å) | average length, middle 80% (Å) | crystals | example |
| --- | --- | --- | --- | --- | --- |
| Sc(III)–I | 6 | 2.85 | 2.84–2.86 | 14 | Cs2NaScI6 |

* * *

## Lowest-energy products of mixtures of solids, 0 K

ScI3 + LuI3: no products of lower energy found
FeF3 + PuF4: no products of lower energy found
Sb2S3 + K2S ⟶ 2 KSbS2   -34 ± 4 kcal/mol
La2Te3 + Tl: no products of lower energy found
MgBr2 + HfBr4: no products of lower energy found
Sm2Te3 + MnTe: no products of lower energy found
IrBr3 + Al ⟶ Ir + AlBr3   -85 ± 2 kcal/mol
BaF2 + Y: no products of lower energy found
GeI4 + MnI2: no products of lower energy found
NiF2 + FeF3: no products of lower energy found

* * *

## Reaction energies between solids at 0 K

4 ScI3 + 3 HfCl4 → 4 ScCl3 + 3 HfI4   −2.88 ± 0.2 eV
2 LiF + BeTe → Li2Te + BeF2   −0.37 ± 0.18 eV
SrO + ZnI2 → SrI2 + ZnO   −1.14 ± 0.08 eV

* * *

ScI3 + YN -> ScN + YI3   -41 ± 5 kcal/mol
6 LiI + Sc2S3 -> 3 Li2S + 2 ScI3   85 ± 9 kcal/mol
2 CsCl + CdO -> Cs2O + CdCl2   98 ± 2 kcal/mol
2 GaBr3 + La2Te3 -> Ga2Te3 + 2 LaBr3   -81 ± 9 kcal/mol
3 CdO + Al2Se3 -> 3 CdSe + Al2O3   -201 ± 8 kcal/mol
3 Ag2S + 2 ScI3 -> 6 AgI + Sc2S3   -84 ± 9 kcal/mol
BaO + ZnF2 -> BaF2 + ZnO   -58 ± 1.9 kcal/mol
3 Li2O + 2 GaCl3 -> 6 LiCl + Ga2O3   -170 ± 7 kcal/mol
3 Cs2Se + 2 LaI3 -> 6 CsI + La2Se3   -175 ± 12 kcal/mol
2 RbCl + MgI2 -> 2 RbI + MgCl2   -17 ± 1.2 kcal/mol

* * *

## J3ScI6, J = K, Rb and Cs, space group Fm-3m (No. 225) (±0.7 kcal/mol per atom)

| compound | a (Å) | volume per formula unit (Å³) | J–I distance (Å) | energy of formation (kcal/mol) |
| --- | --- | --- | --- | --- |
| K3ScI6 | 12.163 | 449.8 | 3.24 | -344 |
| Rb3ScI6 | 12.397 | 476.3 | 3.35 | -354 |
| Cs3ScI6 | 12.696 | 511.6 | 3.50 | -368 |

* * *

## Crystal structure (±3 kJ/mol per atom)

ScI3O9
Space group R-3 (No. 148), 78 atoms in the conventional cell
Cell: a = 9.730 Å, c = 13.974 Å
Sc ×6 at 0.3333 0.6667 0.8411; neighbours 6 O at 2.09–2.10 Å
I ×18 at 0.6306 0.6697 0.0865; neighbours 3 O at 1.80–1.82 Å
O ×18 at 0.5795 0.6438 0.2123; neighbours 1 I at 1.81 Å
O ×18 at 0.3085 0.8242 0.4004; neighbours 1 I at 1.82 Å, 1 Sc at 2.10 Å
O ×18 at 0.4727 0.2983 0.2411; neighbours 1 I at 1.80 Å, 1 Sc at 2.09 Å
Volume 190.9 Å³ per formula unit, formation energy -1335 kJ/mol

* * *

## Bond lengths by coordination number

| bond | neighbours | average length, median (Å) | average length, middle 80% (Å) | crystals | example |
| --- | --- | --- | --- | --- | --- |
| Sc–I | 6 | 2.85 | 2.85–2.91 | 31 | Rb2ScAuI6 |
| Y–I | 6 | 2.98 | 2.97–3.02 | 46 | Ba5Y3I19 |
| La–I | 6 | 3.20 | 3.14–3.30 | 7 | CoLa7I12 |

* * *

## Lowest-energy products of mixtures of solids, 0 K

ScI3 + Y -> Sc + YI3
Formation energies (eV): ScI3 -5.196; Y 0.000; Sc 0.000; YI3 -6.544.
ΔE = 1×(0.000) + 1×(-6.544) − 1×(-5.196) − 1×(0.000) ≈ -1.35 ± 0.1 eV

Nd2Se3 + Cd: no products of lower energy found

EuI2 + CeI3: no products of lower energy found

RuF4 + PtF4: no products of lower energy found